Crystal structures (computed, machine-learned potential, ±0.7 kcal/mol per atom)

### MgCuMn3O8
Space group C2/m (No. 12), 26 atoms in the conventional cell
Cell: a = 10.235 Å, b = 5.643 Å, c = 5.798 Å, β = 123.59 °
Mg ×2 at 0.0000 0.0000 0.5000
Mn ×2 at 0.0000 0.5000 0.0000
Mn ×4 at 0.2500 0.7500 0.0000
Cu ×2 at 0.0000 0.0000 0.0000
O ×4 at 0.2406 0.0000 0.7733
O ×4 at 0.2631 0.5000 0.7962
O ×8 at 0.0264 0.2529 0.7969
Volume 139.5 Å³ per formula unit, formation energy -530 kcal/mol

### MgCu3Mn3O8
Space group P-1 (No. 2), 15 atoms in the conventional cell
Cell: a = 5.831 Å, b = 5.912 Å, c = 5.985 Å, α = 77.76 °, β = 60.89 °, γ = 68.87 °
Mg ×1 at 0.0000 0.5000 0.0000
Mn ×1 at 0.0000 0.5000 0.5000
Mn ×1 at 0.5000 0.5000 0.0000
Mn ×1 at 0.5000 0.5000 0.5000
Cu ×2 at 0.7728 0.9896 0.7348
Cu ×1 at 0.5000 0.0000 0.5000
O ×2 at 0.2489 0.6910 0.3578
O ×2 at 0.2199 0.3298 0.1915
O ×2 at 0.2494 0.3076 0.6442
O ×2 at 0.7008 0.3361 0.1905
Volume 168.0 Å³ per formula unit, formation energy -570 kcal/mol

### MgCuMn5O12
Space group Cm (No. 8), 38 atoms in the conventional cell
Cell: a = 4.970 Å, b = 8.542 Å, c = 9.469 Å, β = 100.70 °
Mg ×2 at 0.4014 0.0000 0.2395
Mn ×4 at 0.4990 0.6667 0.5071
Mn ×4 at 0.5009 0.1676 0.9854
Mn ×2 at 0.5075 0.0000 0.5302
Cu ×2 at 0.9953 0.0000 0.9818
O ×4 at 0.7879 0.1739 0.8838
O ×4 at 0.2156 0.1660 0.0983
O ×4 at 0.3632 0.8269 0.6135
O ×4 at 0.6203 0.8425 0.4047
O ×2 at 0.1486 0.0000 0.4042
O ×2 at 0.3197 0.0000 0.8814
O ×2 at 0.6770 0.0000 0.1026
O ×2 at 0.8825 0.0000 0.6139
Volume 197.5 Å³ per formula unit, formation energy -768 kcal/mol

### Mg6CuMnO8
Space group P4/mmm (No. 123), 16 atoms in the conventional cell
Cell: a = 4.231 Å, c = 8.399 Å
Mg ×1 at 0.0000 0.0000 0.0000
Mg ×1 at 0.0000 0.0000 0.5000
Mg ×4 at 0.0000 0.5000 0.7452
Mn ×1 at 0.5000 0.5000 0.0000
Cu ×1 at 0.5000 0.5000 0.5000
O ×2 at 0.5000 0.5000 0.7468
O ×2 at 0.0000 0.0000 0.7503
O ×2 at 0.0000 0.5000 0.0000
O ×2 at 0.0000 0.5000 0.5000
Volume 150.4 Å³ per formula unit, formation energy -986 kcal/mol

### MgCuMn3O8
Space group C2/m (No. 12), 26 atoms in the conventional cell
Cell: a = 10.039 Å, b = 5.743 Å, c = 5.617 Å, β = 119.72 °
Mg ×2 at 0.0000 0.0000 0.0000
Mn ×4 at 0.2500 0.7500 0.0000
Mn ×2 at 0.5000 0.0000 0.0000
Cu ×2 at 0.0000 0.5000 0.5000
O ×4 at 0.2207 0.5000 0.1997
O ×8 at 0.0306 0.7290 0.7889
O ×4 at 0.2705 0.5000 0.8051
Volume 140.6 Å³ per formula unit, formation energy -554 kcal/mol

### MgCuMn4O8
Space group Cm (No. 8), 28 atoms in the conventional cell
Cell: a = 10.152 Å, b = 5.541 Å, c = 7.360 Å, β = 130.03 °
Mg ×2 at 0.6663 0.5000 0.7101
Mn ×2 at 0.7192 0.0000 0.9821
Mn ×2 at 0.0136 0.0000 0.0122
Mn ×4 at 0.2995 0.7494 0.5120
Cu ×2 at 0.5044 0.0000 0.0893
O ×2 at 0.4663 0.0000 0.6592
O ×4 at 0.1736 0.2627 0.1288
O ×2 at 0.4667 0.5000 0.6773
O ×2 at 0.6373 0.5000 0.4199
O ×4 at 0.8344 0.2337 0.9238
O ×2 at 0.6509 0.0000 0.4455
Volume 158.5 Å³ per formula unit, formation energy -606 kcal/mol